# Crystal structures (computed, ±1.2 kcal/mol per atom)

### Li16Fe4SiO16
Space group P1 (No. 1), 37 atoms in the conventional cell
Cell: a = 5.189 Å, b = 6.387 Å, c = 10.788 Å, α = 91.08 °, β = 90.63 °, γ = 90.53 °
Li ×1 at 0.8564 0.0187 0.3428
Li ×1 at 0.6297 0.0788 0.8239
Li ×1 at 0.8515 0.2515 0.5842
Li ×1 at 0.6806 0.2419 0.0996
Li ×1 at 0.1401 0.0676 0.1739
Li ×1 at 0.4635 0.3713 0.7039
Li ×1 at 0.5006 0.4957 0.9668
Li ×1 at 0.1209 0.5302 0.6528
Li ×1 at 0.3080 0.4962 0.1773
Li ×1 at 0.8618 0.5124 0.8363
Li ×1 at 0.1880 0.7725 0.4402
Li ×1 at 0.4200 0.7384 0.8014
Li ×1 at 0.4702 0.8557 0.2428
Li ×1 at 0.9654 0.8592 0.8200
Li ×1 at 0.1845 0.0148 0.6615
Li ×1 at 0.4352 0.9290 0.0047
Fe ×1 at 0.3348 0.2602 0.4230
Fe ×1 at 0.1396 0.2460 0.9202
Fe ×1 at 0.6653 0.7585 0.5883
Fe ×1 at 0.8829 0.7502 0.0883
Si ×1 at 0.8366 0.5104 0.3386
O ×1 at 0.2365 0.0168 0.3439
O ×1 at 0.2762 0.0046 0.8423
O ×1 at 0.3109 0.2609 0.0724
O ×1 at 0.7095 0.3053 0.4047
O ×1 at 0.2318 0.2706 0.5823
O ×1 at 0.7841 0.2757 0.9285
O ×1 at 0.1523 0.4896 0.3409
O ×1 at 0.2446 0.4860 0.8308
O ×1 at 0.7651 0.5172 0.6693
O ×1 at 0.7270 0.5276 0.1962
O ×1 at 0.3132 0.7584 0.6028
O ×1 at 0.2348 0.7632 0.1090
O ×1 at 0.7743 0.7310 0.4132
O ×1 at 0.7188 0.7466 0.9307
O ×1 at 0.7990 0.9908 0.6753
O ×1 at 0.7679 0.9873 0.1716
Volume 357.5 Å³ per formula unit, formation energy -1798 kcal/mol

### Pb2Sb2O7
Space group Cm (No. 8), 44 atoms in the conventional cell
Cell: a = 12.637 Å, b = 7.515 Å, c = 7.591 Å, β = 126.27 °
Sb ×4 at 0.6591 0.2426 0.6663
Sb ×2 at 0.8822 0.5000 0.1539
Sb ×2 at 0.4114 0.0000 0.6869
Pb ×2 at 0.4354 0.5000 0.6824
Pb ×2 at 0.4313 0.5000 0.1674
Pb ×4 at 0.1670 0.2540 0.1778
O ×4 at 0.2823 0.8054 0.5960
O ×4 at 0.5413 0.8077 0.7554
O ×4 at 0.3055 0.7727 0.9798
O ×2 at 0.3147 0.5000 0.2915
O ×2 at 0.3506 0.0000 0.3859
O ×2 at 0.6747 0.5000 0.0092
O ×4 at 0.5226 0.1901 0.3546
O ×2 at 0.0938 0.0000 0.5950
O ×2 at 0.2270 0.5000 0.7248
O ×2 at 0.4739 0.0000 0.9928
Volume 145.3 Å³ per formula unit, formation energy -358 kcal/mol

### Ce2U2O9
Space group P1 (No. 1), 13 atoms in the conventional cell
Cell: a = 5.514 Å, b = 5.523 Å, c = 6.600 Å, α = 114.22 °, β = 114.35 °, γ = 90.88 °
Ce ×1 at 0.2784 0.2691 0.5393
Ce ×1 at 0.7376 0.7288 0.4597
U ×1 at 0.0425 0.4635 0.9991
U ×1 at 0.4834 0.9530 0.9994
O ×1 at 0.1559 0.0568 0.7464
O ×1 at 0.9561 0.4275 0.2656
O ×1 at 0.5637 0.6842 0.7144
O ×1 at 0.3118 0.8529 0.2681
O ×1 at 0.4091 0.3099 0.2529
O ×1 at 0.0460 0.5831 0.7299
O ×1 at 0.8458 0.9759 0.2881
O ×1 at 0.6883 0.1589 0.7354
O ×1 at 0.4813 0.5365 0.0018
Volume 162.8 Å³ per formula unit, formation energy -1059 kcal/mol

### Cu6NbVSe8
Space group P-42m (No. 111), 16 atoms in the conventional cell
Cell: a = 5.589 Å, c = 11.162 Å
Nb ×1 at 0.0000 0.0000 0.5000
V ×1 at 0.0000 0.0000 0.0000
Cu ×2 at 0.0000 0.0000 0.7521
Cu ×2 at 0.0000 0.5000 0.5000
Cu ×2 at 0.0000 0.5000 0.0000
Se ×4 at 0.7478 0.7478 0.6269
Se ×4 at 0.7562 0.7562 0.1212
Volume 348.7 Å³ per formula unit, formation energy -215 kcal/mol

### Na3Mg3LaS6O24
Space group P1 (No. 1), 111 atoms in the conventional cell
Cell: a = 8.618 Å, b = 8.660 Å, c = 22.380 Å, α = 89.79 °, β = 88.69 °, γ = 60.25 °
Na: neighbours 6 to 10 O at 2.26–3.04 Å
La: neighbours 7 to 8 O at 2.34–2.80 Å
Mg: neighbours 5 to 6 O at 1.96–2.26 Å
S: neighbours 4 O at 1.44–1.50 Å
O: neighbours 1 S at 1.44–1.50 Å, 0 to 1 Mg at 1.96–2.26 Å, 0 to 3 Na at 2.26–3.04 Å, 0 to 1 La at 2.34–2.80 Å
Volume 483.2 Å³ per formula unit, formation energy -1903 kcal/mol

### Er4TaV7B24
Space group Pm (No. 6), 36 atoms in the conventional cell
Cell: a = 8.863 Å, b = 3.326 Å, c = 11.189 Å, β = 90.03 °
Er ×1 at 0.1798 0.5000 0.4145
Er ×1 at 0.8199 0.5000 0.5841
Er ×1 at 0.3217 0.5000 0.9151
Er ×1 at 0.6781 0.5000 0.0862
Ta ×1 at 0.9461 0.5000 0.8727
V ×1 at 0.1470 0.5000 0.6827
V ×1 at 0.8549 0.5000 0.3156
V ×1 at 0.3553 0.5000 0.1854
V ×1 at 0.6421 0.5000 0.8145
V ×1 at 0.0541 0.5000 0.1289
V ×1 at 0.5542 0.5000 0.3715
V ×1 at 0.4460 0.5000 0.6279
B ×1 at 0.1317 0.0000 0.8199
B ×1 at 0.8720 0.0000 0.1802
B ×1 at 0.3727 0.0000 0.3213
B ×1 at 0.6266 0.0000 0.6782
B ×1 at 0.9812 0.0000 0.7132
B ×1 at 0.0196 0.0000 0.2853
B ×1 at 0.5195 0.0000 0.2155
B ×1 at 0.4801 0.0000 0.7843
B ×1 at 0.3010 0.0000 0.7354
B ×1 at 0.6999 0.0000 0.2639
B ×1 at 0.2002 0.0000 0.2371
B ×1 at 0.7981 0.0000 0.7619
B ×1 at 0.2606 0.0000 0.5806
B ×1 at 0.7400 0.0000 0.4184
B ×1 at 0.2413 0.0000 0.0827
B ×1 at 0.7556 0.0000 0.9195
B ×1 at 0.5947 0.0000 0.5243
B ×1 at 0.4056 0.0000 0.4748
B ×1 at 0.9040 0.0000 0.0278
B ×1 at 0.0978 0.0000 0.9771
B ×1 at 0.0554 0.0000 0.5657
B ×1 at 0.9454 0.0000 0.4331
B ×1 at 0.4449 0.0000 0.0672
B ×1 at 0.5531 0.0000 0.9333
Volume 329.8 Å³ per formula unit, formation energy -645 kcal/mol

### Nd3Cu3Sb4
Space group I-43d (No. 220), 40 atoms in the conventional cell
Cell: a = 9.629 Å
Nd ×12 at 0.7500 0.3750 0.5000
Cu ×12 at 0.2500 0.6250 0.5000
Sb ×16 at 0.6704 0.3296 0.8296
Volume 223.2 Å³ per formula unit, formation energy -220 kcal/mol

### Ca4Cu3Sm2Cl4O8
Space group I4/mmm (No. 139), 42 atoms in the conventional cell
Cell: a = 3.868 Å, c = 41.423 Å
Ca ×4 at 0.5000 0.5000 0.9626
Ca ×4 at 0.5000 0.5000 0.6410
Sm ×4 at 0.5000 0.5000 0.7207
Cu ×4 at 0.5000 0.5000 0.8212
Cu ×2 at 0.5000 0.5000 0.5000
Cl ×4 at 0.5000 0.5000 0.8868
Cl ×4 at 0.5000 0.5000 0.5657
O ×4 at 0.0000 0.5000 0.0000
O ×4 at 0.5000 0.0000 0.7500
O ×8 at 0.5000 0.0000 0.6781
Volume 309.8 Å³ per formula unit, formation energy -1247 kcal/mol